## Crystal structures (calculated, ±5 kJ/mol per atom)

### LiCoAl2
Space group Fm-3m (No. 225), 16 atoms in the conventional cell
Cell: a = 5.850 Å
Li ×4 at 0.0000 0.0000 0.5000; neighbours 8 Al at 2.53 Å, 6 Co at 2.93 Å
Al ×8 at 0.2500 0.2500 0.2500; neighbours 4 Li at 2.53 Å, 4 Co at 2.53 Å, 6 Al at 2.93 Å
Co ×4 at 0.0000 0.5000 0.5000; neighbours 8 Al at 2.53 Å, 6 Li at 2.93 Å
Volume 50.1 Å³ per formula unit, formation energy -137 kJ/mol
Same arrangement of atoms: NbFeRu2, LiHf2Ir, HfTiOs2, FeRu2Sn

---

### MnBi12O20
Space group C2 (No. 5), 66 atoms in the conventional cell
Cell: a = 14.273 Å, b = 10.089 Å, c = 10.088 Å, β = 134.72 °
Mn ×2 at 0.5000 0.4987 0.0000; neighbours 4 O at 1.74–1.82 Å
Bi ×4 at 0.3132 0.0159 0.4866; neighbours 5 O at 2.08–2.69 Å
Bi ×4 at 0.0187 0.8223 0.7003; neighbours 5 O at 2.06–2.63 Å
Bi ×4 at 0.3241 0.8196 0.8054; neighbours 5 O at 2.07–2.65 Å
Bi ×4 at 0.4832 0.6730 0.6638; neighbours 5 O at 2.07–2.64 Å
Bi ×4 at 0.3227 0.1807 0.8384; neighbours 5 O at 2.07–2.74 Å
Bi ×4 at 0.8253 0.4829 0.1479; neighbours 5 O at 2.08–2.67 Å
O ×4 at 0.1971 0.1970 0.3956; neighbours 3 Bi at 2.19–2.21 Å
O ×4 at 0.6962 0.3060 0.0019; neighbours 3 Bi at 2.20–2.22 Å
O ×4 at 0.2500 0.4886 0.3825; neighbours 3 Bi at 2.08–2.56 Å
O ×4 at 0.9863 0.3621 0.2325; neighbours 3 Bi at 2.07–2.69 Å
O ×4 at 0.3681 0.7486 0.3799; neighbours 3 Bi at 2.07–2.57 Å
O ×4 at 0.0103 0.6334 0.2564; neighbours 3 Bi at 2.06–2.53 Å
O ×4 at 0.8649 0.7479 0.3526; neighbours 3 Bi at 2.07–2.62 Å
O ×4 at 0.2479 0.5134 0.1146; neighbours 3 Bi at 2.08–2.59 Å
O ×4 at 0.3884 0.4119 0.7780; neighbours 1 Mn at 1.82 Å, 3 Bi at 2.39–2.74 Å
O ×4 at 0.8994 0.0978 0.9986; neighbours 1 Mn at 1.74 Å, 3 Bi at 2.64–2.67 Å
Volume 516.2 Å³ per formula unit, formation energy -3947 kJ/mol

---

### MgNi2Bi4O12
Space group P1 (No. 1), 19 atoms in the conventional cell
Cell: a = 5.291 Å, b = 5.305 Å, c = 9.617 Å, α = 88.66 °, β = 88.68 °, γ = 78.89 °
Mg ×1 at 0.7137 0.7164 0.0050; neighbours 4 O at 1.87–1.99 Å
Ni ×1 at 0.0373 0.0376 0.0048; neighbours 6 O at 2.05–2.18 Å
Ni ×1 at 0.5583 0.5579 0.4937; neighbours 5 O at 2.02–2.04 Å
Bi ×1 at 0.9866 0.9858 0.3351; neighbours 6 O at 2.00–2.25 Å
Bi ×1 at 0.9858 0.9842 0.6631; neighbours 6 O at 2.04–2.18 Å
Bi ×1 at 0.4336 0.4317 0.1806; neighbours 5 O at 2.00–2.10 Å
Bi ×1 at 0.4235 0.4195 0.8106; neighbours 5 O at 2.09–2.65 Å
O ×1 at 0.1917 0.1861 0.1713; neighbours 2 Bi at 2.00–2.25 Å, 1 Ni at 2.05 Å
O ×1 at 0.1679 0.1636 0.8163; neighbours 1 Ni at 2.07 Å, 2 Bi at 2.09–2.12 Å
O ×1 at 0.1531 0.1487 0.4907; neighbours 2 Bi at 2.04–2.11 Å
O ×1 at 0.7265 0.3413 0.0289; neighbours 1 Mg at 1.99 Å, 1 Ni at 2.08 Å, 2 Bi at 2.10–2.65 Å
O ×1 at 0.6926 0.3165 0.3378; neighbours 1 Ni at 2.02 Å, 2 Bi at 2.07–2.11 Å
O ×1 at 0.6838 0.2961 0.6450; neighbours 1 Ni at 2.02 Å, 2 Bi at 2.07–2.11 Å
O ×1 at 0.3144 0.6885 0.3380; neighbours 1 Ni at 2.02 Å, 2 Bi at 2.07–2.11 Å
O ×1 at 0.2950 0.6797 0.6456; neighbours 1 Ni at 2.02 Å, 2 Bi at 2.07–2.11 Å
O ×1 at 0.3382 0.7226 0.0286; neighbours 1 Mg at 1.99 Å, 1 Ni at 2.09 Å, 2 Bi at 2.10–2.65 Å
O ×1 at 0.8068 0.8085 0.4980; neighbours 1 Ni at 2.04 Å, 2 Bi at 2.11–2.18 Å
O ×1 at 0.8555 0.8603 0.1607; neighbours 1 Mg at 1.93 Å, 1 Bi at 2.00 Å, 1 Ni at 2.07 Å
O ×1 at 0.8483 0.8552 0.8463; neighbours 1 Mg at 1.87 Å, 1 Bi at 2.04 Å, 1 Ni at 2.18 Å
Volume 264.8 Å³ per formula unit, formation energy -1909 kJ/mol

---

### LiMo8O10
Space group I4_1/amd (No. 141), 76 atoms in the conventional cell, origin choice 2
Cell: a = 5.822 Å, c = 24.709 Å
Li ×4 at 0.0000 0.2500 0.3750; neighbours 4 O at 1.80 Å
Mo ×16 at 0.2726 0.7500 0.1740; neighbours 5 O at 2.02–2.18 Å, 5 Mo at 2.65–2.76 Å
Mo ×16 at 0.2317 0.7500 0.0028; neighbours 4 O at 2.01–2.14 Å, 5 Mo at 2.70–2.76 Å
O ×16 at 0.2675 0.7500 0.4138; neighbours 4 Mo at 2.06–2.18 Å
O ×16 at 0.2386 0.2500 0.4216; neighbours 1 Li at 1.80 Å, 3 Mo at 2.01 Å
O ×8 at 0.7500 0.2500 0.2500; neighbours 4 Mo at 2.14 Å
Volume 209.4 Å³ per formula unit, formation energy -3226 kJ/mol

---

### MgLaWS4
Space group Imm2 (No. 44), 28 atoms in the conventional cell
Cell: a = 7.114 Å, b = 8.013 Å, c = 11.067 Å
La ×4 at 0.5000 0.2530 0.9933; neighbours 6 S at 2.75–2.90 Å
Mg ×2 at 0.0000 0.0000 0.8858; neighbours 4 S at 2.35–2.50 Å
Mg ×2 at 0.0000 0.5000 0.1382; neighbours 4 S at 2.43–2.59 Å
W ×4 at 0.3019 0.0000 0.2493; neighbours 6 S at 2.42–2.72 Å, 1 W at 2.82 Å
S ×4 at 0.0000 0.2546 0.7553; neighbours 2 W at 2.42 Å, 1 Mg at 2.50 Å, 1 La at 2.90 Å
S ×4 at 0.2238 0.5000 0.9722; neighbours 1 Mg at 2.43 Å, 1 W at 2.47 Å, 2 La at 2.80 Å
S ×4 at 0.5000 0.2917 0.7398; neighbours 1 Mg at 2.59 Å, 2 W at 2.72 Å, 1 La at 2.82 Å
S ×4 at 0.2443 0.0000 0.0285; neighbours 1 Mg at 2.35 Å, 1 W at 2.48 Å, 2 La at 2.75 Å
Volume 157.7 Å³ per formula unit, formation energy -877 kJ/mol

---

### Rb2MnP4O12
Space group P2_1/c (No. 14), 76 atoms in the conventional cell
Cell: a = 7.762 Å, b = 12.964 Å, c = 12.229 Å, β = 116.02 °
Rb ×4 at 0.5666 0.8629 0.1605; neighbours 11 O at 2.85–3.67 Å
Rb ×4 at 0.9381 0.8823 0.8646; neighbours 10 O at 2.80–3.59 Å
Mn ×4 at 0.2431 0.3492 0.9821; neighbours 6 O at 2.15–2.21 Å
P ×4 at 0.5725 0.1661 0.1592; neighbours 4 O at 1.47–1.61 Å
P ×4 at 0.0803 0.5903 0.9132; neighbours 4 O at 1.48–1.59 Å
P ×4 at 0.5534 0.4332 0.8708; neighbours 4 O at 1.48–1.60 Å
P ×4 at 0.1202 0.6856 0.7049; neighbours 4 O at 1.47–1.60 Å
O ×4 at 0.3803 0.2864 0.5878; neighbours 1 P at 1.49 Å, 1 Mn at 2.16 Å, 3 Rb at 3.04–3.50 Å
O ×4 at 0.9314 0.5211 0.1172; neighbours 1 P at 1.48 Å, 1 Mn at 2.17 Å, 1 Rb at 3.25 Å
O ×4 at 0.3057 0.7553 0.7340; neighbours 2 P at 1.60 Å, 1 Rb at 2.98 Å
O ×4 at 0.5468 0.0736 0.2385; neighbours 2 P at 1.60 Å, 2 Rb at 2.92–3.45 Å
O ×4 at 0.1746 0.8488 0.3411; neighbours 2 P at 1.58 Å, 1 Rb at 3.59 Å
O ×4 at 0.9038 0.6456 0.8996; neighbours 1 P at 1.49 Å, 1 Mn at 2.20 Å, 2 Rb at 2.95–3.13 Å
O ×4 at 0.5919 0.6398 0.1253; neighbours 1 P at 1.49 Å, 1 Mn at 2.21 Å, 2 Rb at 2.94–2.99 Å
O ×4 at 0.7617 0.3883 0.9522; neighbours 2 P at 1.59 Å
O ×4 at 0.4549 0.0447 0.6055; neighbours 1 P at 1.48 Å, 1 Mn at 2.17 Å, 1 Rb at 3.17 Å
O ×4 at 0.0557 0.2493 0.3375; neighbours 1 P at 1.49 Å, 1 Mn at 2.15 Å, 2 Rb at 3.02–3.27 Å
O ×4 at 0.8726 0.0992 0.8714; neighbours 1 P at 1.47 Å, 3 Rb at 2.87–3.29 Å
O ×4 at 0.6780 0.3758 0.5942; neighbours 1 P at 1.47 Å, 3 Rb at 2.80–3.67 Å
Volume 276.4 Å³ per formula unit, formation energy -4655 kJ/mol

---

### Nd2WO6
Space group C2/c (No. 15), 72 atoms in the conventional cell
Cell: a = 16.540 Å, b = 11.289 Å, c = 5.489 Å, β = 107.47 °
Nd ×4 at 0.5000 0.6108 0.7500; neighbours 8 O at 2.30–2.77 Å
Nd ×8 at 0.8268 0.8840 0.6120; neighbours 8 O at 2.25–2.71 Å
Nd ×4 at 0.5000 0.1316 0.7500; neighbours 8 O at 2.31–2.51 Å
W ×8 at 0.3469 0.8530 0.5632; neighbours 5 O at 1.80–2.11 Å
O ×8 at 0.6044 0.2213 0.1316; neighbours 1 W at 1.83 Å, 3 Nd at 2.49–2.77 Å
O ×8 at 0.7309 0.2055 0.7277; neighbours 1 W at 1.85 Å, 2 Nd at 2.44–2.50 Å
O ×8 at 0.7308 0.0526 0.3599; neighbours 1 W at 1.81 Å, 2 Nd at 2.49–2.60 Å
O ×8 at 0.0923 0.9860 0.0784; neighbours 4 Nd at 2.25–2.43 Å
O ×8 at 0.5774 0.7395 0.0818; neighbours 1 W at 2.11 Å, 3 Nd at 2.31–2.38 Å
O ×8 at 0.5809 0.9639 0.9828; neighbours 1 W at 1.80 Å, 2 Nd at 2.45–2.51 Å
Volume 122.2 Å³ per formula unit, formation energy -2821 kJ/mol

---

### FeAgTe2
Space group Pmn2_1 (No. 31), 16 atoms in the conventional cell
Cell: a = 3.946 Å, b = 11.139 Å, c = 8.756 Å
Fe ×2 at 0.0000 0.8545 0.5431; neighbours 4 Te at 2.55–2.57 Å, 4 Ag at 2.99–3.21 Å
Fe ×2 at 0.5000 0.6834 0.9624; neighbours 5 Te at 2.64–2.67 Å, 1 Ag at 2.90 Å
Ag ×2 at 0.5000 0.4235 0.9565; neighbours 2 Fe at 2.90–3.19 Å, 6 Te at 2.96–3.04 Å
Ag ×2 at 0.5000 0.0203 0.7404; neighbours 5 Te at 2.76–3.30 Å, 3 Fe at 2.99–3.21 Å
Te ×2 at 0.0000 0.7030 0.7642; neighbours 3 Fe at 2.57–2.64 Å, 1 Ag at 3.04 Å
Te ×2 at 0.0000 0.2265 0.8904; neighbours 2 Fe at 2.55 Å, 4 Ag at 3.01–3.30 Å
Te ×2 at 0.0000 0.0841 0.5266; neighbours 2 Fe at 2.56–2.65 Å, 3 Ag at 2.76–2.81 Å
Te ×2 at 0.5000 0.4228 0.6163; neighbours 2 Fe at 2.67 Å, 3 Ag at 2.96–2.98 Å
Volume 96.2 Å³ per formula unit, formation energy 29 kJ/mol